Relaxed crystal structure (calculated, from a machine-learned potential, ±3 kJ/mol per atom)

### Li2MgBr4
Space group P4_322 (No. 95), 28 atoms in the conventional cell
Cell: a = 7.658 Å, c = 10.862 Å
Li ×4 at 0.0000 0.2483 0.0000; neighbours 6 Br at 2.65–2.75 Å
Li ×4 at 0.0000 0.2512 0.5000; neighbours 6 Br at 2.66–2.78 Å
Mg ×4 at 0.5000 0.2507 0.5000; neighbours 6 Br at 2.62–2.68 Å
Br ×8 at 0.5046 0.2504 0.2590; neighbours 2 Mg at 2.62–2.68 Å, 2 Li at 2.68–2.75 Å
Br ×8 at 0.9911 0.2495 0.2440; neighbours 4 Li at 2.65–2.78 Å, 1 Mg at 2.67 Å
Volume 159.3 Å³ per formula unit, formation energy −1191 kJ/mol